Crystal structures (calculated, machine-learned potential, ±1.2 kcal/mol per atom)

### K2TlSbF6
Space group Fm-3m (No. 225), 40 atoms in the conventional cell
Cell: a = 9.498 Å
K ×8; neighbours 12 F at 3.36 Å
Tl ×4; neighbours 6 F at 2.58 Å
Sb ×4; neighbours 6 F at 2.16 Å
F ×24; neighbours 1 Sb at 2.16 Å, 1 Tl at 2.58 Å, 4 K at 3.36 Å
Volume 214.2 Å³ per formula unit, formation energy -543 kcal/mol
Same arrangement of atoms: Cs2LiCeF6, CsRb2DyCl6, Rb2TlBiF6, Rb2CuSbBr6

### Na2ZnAlPS2O12
Space group Cc (No. 9), 228 atoms in the conventional cell
Cell: a = 14.802 Å, b = 8.494 Å, c = 21.207 Å, β = 91.05 °
Na ×4; neighbours 7 O at 2.25–2.69 Å
Na ×4; neighbours 8 O at 2.23–2.96 Å
Na ×4; neighbours 7 O at 2.24–2.53 Å
Na ×4; neighbours 6 O at 2.27–2.58 Å
Na ×4; neighbours 6 O at 2.35–2.49 Å
Na ×4; neighbours 7 O at 2.37–2.84 Å
Al ×4; neighbours 6 O at 1.86–2.03 Å
Al ×4; neighbours 6 O at 1.80–2.18 Å
Al ×4; neighbours 6 O at 1.83–2.09 Å
Zn ×4; neighbours 5 O at 1.96–2.10 Å
Zn ×4; neighbours 6 O at 1.91–2.24 Å
Zn ×4; neighbours 6 O at 1.94–2.15 Å
P ×4; neighbours 4 O at 1.51–1.56 Å
P ×4; neighbours 4 O at 1.50–1.56 Å
P ×4; neighbours 4 O at 1.50–1.56 Å
S ×4; neighbours 4 O at 1.44–1.48 Å
S ×4; neighbours 4 O at 1.45–1.49 Å
S ×4; neighbours 4 O at 1.44–1.49 Å
S ×4; neighbours 4 O at 1.46–1.48 Å
S ×4; neighbours 4 O at 1.44–1.49 Å
S ×4; neighbours 4 O at 1.42–1.49 Å
O ×4; neighbours 1 P at 1.51 Å, 1 Zn at 1.97 Å, 1 Na at 2.28 Å
O ×4; neighbours 1 S at 1.44 Å, 1 Zn at 1.98 Å
O ×4; neighbours 1 S at 1.45 Å, 1 Zn at 1.96 Å
O ×4; neighbours 1 P at 1.56 Å, 1 Al at 1.86 Å, 2 Na at 2.47 Å
O ×4; neighbours 1 S at 1.47 Å, 1 Al at 1.91 Å
O ×4; neighbours 1 S at 1.48 Å, 1 Al at 1.90 Å
O ×4; neighbours 1 S at 1.46 Å, 1 Zn at 2.03 Å, 1 Na at 2.57 Å
O ×4; neighbours 1 S at 1.46 Å, 1 Zn at 2.04 Å, 1 Na at 2.32 Å
O ×4; neighbours 1 P at 1.50 Å, 1 Zn at 1.91 Å, 1 Na at 2.25 Å
O ×4; neighbours 1 S at 1.48 Å, 1 Al at 1.94 Å, 1 Na at 2.96 Å
O ×4; neighbours 1 P at 1.54 Å, 1 Al at 1.80 Å
O ×4; neighbours 1 S at 1.48 Å, 1 Al at 2.18 Å, 1 Na at 2.46 Å
O ×4; neighbours 1 S at 1.44 Å, 1 Zn at 2.01 Å
O ×4; neighbours 1 S at 1.42 Å, 1 Zn at 1.94 Å
O ×4; neighbours 1 P at 1.51 Å, 1 Zn at 1.95 Å, 1 Na at 2.29 Å
O ×4; neighbours 1 S at 1.49 Å, 1 Al at 1.95 Å, 1 Na at 2.69 Å
O ×4; neighbours 1 P at 1.56 Å, 1 Al at 1.83 Å, 1 Na at 2.53 Å
O ×4; neighbours 1 S at 1.47 Å, 1 Al at 1.94 Å
O ×4; neighbours 1 S at 1.46 Å, 2 Na at 2.24–2.40 Å
O ×4; neighbours 1 P at 1.50 Å, 1 Zn at 1.96 Å, 1 Na at 2.27 Å
O ×4; neighbours 1 S at 1.47 Å, 1 Zn at 2.10 Å, 2 Na at 2.47–2.56 Å
O ×4; neighbours 1 S at 1.49 Å, 1 Al at 2.03 Å, 2 Na at 2.23–2.46 Å
O ×4; neighbours 1 S at 1.48 Å, 1 Al at 1.95 Å, 1 Na at 2.58 Å
O ×4; neighbours 1 P at 1.56 Å, 1 Al at 1.86 Å, 2 Na at 2.32–2.59 Å
O ×4; neighbours 1 P at 1.51 Å, 1 Zn at 1.94 Å, 1 Na at 2.35 Å
O ×4; neighbours 1 S at 1.46 Å, 1 Zn at 2.24 Å, 2 Na at 2.35–2.42 Å
O ×4; neighbours 1 S at 1.46 Å, 1 Zn at 2.21 Å, 2 Na at 2.41–2.49 Å
O ×4; neighbours 1 S at 1.48 Å, 1 Al at 1.91 Å, 1 Na at 2.41 Å
O ×4; neighbours 1 S at 1.49 Å, 1 Al at 2.02 Å, 2 Na at 2.36–2.39 Å
O ×4; neighbours 1 P at 1.56 Å, 1 Al at 1.86 Å, 2 Na at 2.30–2.43 Å
O ×4; neighbours 1 S at 1.44 Å, 1 Zn at 2.10 Å, 1 Na at 2.40 Å
O ×4; neighbours 1 P at 1.54 Å, 1 Zn at 2.03 Å, 2 Na at 2.23–2.62 Å
O ×4; neighbours 1 S at 1.47 Å, 1 Zn at 2.15 Å, 2 Na at 2.60–2.72 Å
O ×4; neighbours 1 P at 1.55 Å, 1 Al at 1.86 Å, 2 Na at 2.33–2.84 Å
O ×4; neighbours 1 S at 1.48 Å, 1 Al at 1.91 Å, 1 Na at 2.37 Å
O ×4; neighbours 1 S at 1.49 Å, 1 Al at 2.09 Å, 2 Na at 2.38–2.43 Å
Volume 222.2 Å³ per formula unit, formation energy -967 kcal/mol

### Ta2Au
Space group P4_2/mnm (No. 136), 30 atoms in the conventional cell
Cell: a = 9.998 Å, c = 5.190 Å
Ta ×4; neighbours 9 Ta at 2.76–3.29 Å, 6 Au at 2.98–3.09 Å
Ta ×8; neighbours 10 Ta at 2.68–3.21 Å, 4 Au at 2.76–2.81 Å
Ta ×8; neighbours 9 Ta at 2.58–3.29 Å, 5 Au at 2.89–2.91 Å
Au ×2; neighbours 4 Au at 2.74 Å, 8 Ta at 2.89–2.98 Å
Au ×8; neighbours 2 Au at 2.74–2.85 Å, 10 Ta at 2.76–3.09 Å
Volume 51.9 Å³ per formula unit, formation energy -6 kcal/mol
Same arrangement of atoms: Nb2Pt, W2Os, Nb2Al, Mo2Ru

### NaN3
Space group P-1 (No. 2), 4 atoms in the conventional cell
Cell: a = 3.579 Å, b = 3.579 Å, c = 5.295 Å, α = 71.61 °, β = 76.20 °, γ = 60.19 °
Na ×1; neighbours 8 N at 2.46–3.08 Å
N ×1; neighbours 2 N at 1.18 Å, 2 Na at 3.08 Å
N ×2; neighbours 1 N at 1.18 Å, 3 Na at 2.46–2.52 Å
Volume 55.6 Å³ per formula unit, formation energy 2 kcal/mol

### Na2SnH14S3O7
Space group P-1 (No. 2), 54 atoms in the conventional cell
Cell: a = 6.979 Å, b = 9.592 Å, c = 10.224 Å, α = 92.29 °, β = 93.37 °, γ = 106.59 °
Na ×2; neighbours 6 O at 2.34–2.44 Å
Na ×2; neighbours 5 O at 2.35–2.43 Å, 1 S at 2.98 Å
Sn ×2; neighbours 4 S at 2.32–2.45 Å
H ×2; neighbours 1 O at 0.97 Å
H ×2; neighbours 1 O at 0.97 Å
H ×2; neighbours 1 O at 0.97 Å
H ×2; neighbours 1 O at 0.97 Å
H ×2; neighbours 1 O at 0.97 Å
H ×2; neighbours 1 O at 0.98 Å
H ×2; neighbours 1 O at 0.97 Å
H ×2; neighbours 1 O at 0.97 Å
H ×2; neighbours 1 O at 0.98 Å
H ×2; neighbours 1 O at 0.97 Å
H ×2; neighbours 1 O at 0.97 Å
H ×2; neighbours 1 O at 0.97 Å
H ×2; neighbours 1 O at 0.98 Å
H ×2; neighbours 1 O at 0.98 Å
S ×2; neighbours 1 Sn at 2.32 Å, 1 Na at 2.98 Å
S ×2; neighbours 1 Sn at 2.35 Å
S ×2; neighbours 2 Sn at 2.44 Å
O ×2; neighbours 2 H at 0.97 Å, 2 Na at 2.40–2.44 Å
O ×2; neighbours 2 H at 0.97 Å, 1 Na at 2.41 Å
O ×2; neighbours 2 H at 0.97 Å, 1 Na at 2.38 Å
O ×2; neighbours 2 H at 0.97 Å, 2 Na at 2.34–2.36 Å
O ×2; neighbours 2 H at 0.97 Å, 1 Na at 2.42 Å
O ×2; neighbours 2 H at 0.97 Å, 2 Na at 2.35–2.43 Å
O ×2; neighbours 2 H at 0.97 Å, 2 Na at 2.35–2.40 Å
Volume 326.8 Å³ per formula unit, formation energy -686 kcal/mol

### ZrTiTc2
Space group Pm (No. 6), 4 atoms in the conventional cell
Cell: a = 2.899 Å, b = 4.448 Å, c = 5.188 Å, β = 102.89 °
Zr ×1; neighbours 8 Tc at 2.67–3.28 Å, 4 Ti at 2.84–3.14 Å, 2 Zr at 2.90 Å
Ti ×1; neighbours 8 Tc at 2.61–3.39 Å, 4 Zr at 2.84–3.14 Å, 2 Ti at 2.90 Å
Tc ×1; neighbours 4 Zr at 2.67–3.28 Å, 4 Ti at 2.70–3.20 Å, 6 Tc at 2.72–3.18 Å
Tc ×1; neighbours 4 Ti at 2.61–3.39 Å, 6 Tc at 2.72–3.18 Å, 4 Zr at 2.76–3.20 Å
Volume 65.2 Å³ per formula unit, formation energy -18 kcal/mol

### Pu2Cl2O
Space group P4/mmm (No. 123), 5 atoms in the conventional cell
Cell: a = 3.645 Å, c = 12.677 Å
Pu ×2; neighbours 1 O at 2.07 Å, 1 Cl at 2.47 Å
Cl ×2; neighbours 1 Pu at 2.47 Å
O ×1; neighbours 2 Pu at 2.07 Å
Volume 168.4 Å³ per formula unit, formation energy -161 kcal/mol
Same arrangement of atoms: Pu2Br2O, Th2NBr2

### Ca2Cu6P5
Space group I4/mmm (No. 139), 26 atoms in the conventional cell
Cell: a = 3.994 Å, c = 24.553 Å
Ca ×4; neighbours 8 P at 3.01–3.07 Å, 8 Cu at 3.07–3.19 Å, 4 Ca at 3.99 Å
Cu ×4; neighbours 4 P at 2.38 Å, 4 Cu at 2.82 Å, 4 Ca at 3.19 Å
Cu ×8; neighbours 4 P at 2.38–2.39 Å, 5 Cu at 2.64–2.82 Å, 2 Ca at 3.07 Å
P ×4; neighbours 1 P at 2.23 Å, 4 Cu at 2.38 Å, 4 Ca at 3.07 Å
P ×2; neighbours 8 Cu at 2.39 Å
P ×4; neighbours 1 P at 2.23 Å, 4 Cu at 2.38 Å, 4 Ca at 3.01 Å
Volume 195.9 Å³ per formula unit, formation energy -156 kcal/mol

---

Crystal structures (±3 kJ/mol per atom)

Sr3CeMn4O12
Space group Im-3m (No. 229), 40 atoms in the conventional cell
Cell: a = 7.615 Å
Sr ×6 at 0.0000 0.0000 0.5000; neighbours 12 O at 2.69–2.75 Å
Ce ×2 at 0.5000 0.5000 0.5000; neighbours 12 O at 2.63 Å
Mn ×8 at 0.7500 0.7500 0.2500; neighbours 6 O at 1.90 Å
O ×24 at 0.0000 0.7556 0.7556; neighbours 2 Mn at 1.90 Å, 1 Ce at 2.63 Å, 3 Sr at 2.69–2.75 Å
Volume 220.8 Å³ per formula unit, formation energy -5174 kJ/mol

Mn12O7F17
Space group P1 (No. 1), 36 atoms in the conventional cell
Cell: a = 4.688 Å, b = 5.590 Å, c = 15.664 Å, α = 89.17 °, β = 89.43 °, γ = 84.83 °
Mn ×1 at 0.9865 0.8590 0.4122; neighbours 2 O at 1.85–1.93 Å, 4 F at 1.99–2.06 Å
Mn ×1 at 0.9588 0.1769 0.2429; neighbours 2 O at 2.00–2.08 Å, 4 F at 2.08–2.20 Å
Mn ×1 at 0.9973 0.8384 0.0858; neighbours 2 O at 1.87 Å, 4 F at 1.98–2.16 Å
Mn ×1 at 0.9962 0.8441 0.7480; neighbours 2 O at 1.87–1.89 Å, 4 F at 1.95–2.21 Å
Mn ×1 at 0.9903 0.1850 0.5697; neighbours 5 F at 2.02–2.21 Å, 1 O at 2.10 Å
Mn ×1 at 0.9782 0.1754 0.9053; neighbours 5 F at 2.02–2.23 Å, 1 O at 2.08 Å
Mn ×1 at 0.4876 0.6845 0.5921; neighbours 5 F at 2.00–2.22 Å, 1 O at 2.10 Å
Mn ×1 at 0.4825 0.6782 0.9286; neighbours 5 F at 2.01–2.21 Å, 1 O at 2.10 Å
Mn ×1 at 0.4826 0.6452 0.2628; neighbours 2 O at 1.81–1.90 Å, 4 F at 1.95–2.21 Å
Mn ×1 at 0.4898 0.3329 0.0847; neighbours 2 O at 1.88 Å, 4 F at 1.93–2.29 Å
Mn ×1 at 0.5032 0.3552 0.4125; neighbours 3 O at 1.85–1.94 Å, 3 F at 1.95–2.28 Å
Mn ×1 at 0.4955 0.3439 0.7508; neighbours 2 O at 1.87 Å, 4 F at 1.97–2.21 Å
O ×1 at 0.7654 0.1002 0.1291; neighbours 3 Mn at 1.87–2.08 Å
O ×1 at 0.7608 0.1114 0.4604; neighbours 3 Mn at 1.85–2.10 Å
O ×1 at 0.7603 0.1030 0.7945; neighbours 3 Mn at 1.87–2.08 Å
O ×1 at 0.7067 0.4049 0.3134; neighbours 3 Mn at 1.81–2.00 Å
O ×1 at 0.2593 0.5980 0.0407; neighbours 3 Mn at 1.88–2.10 Å
O ×1 at 0.2588 0.6192 0.3634; neighbours 3 Mn at 1.90–1.94 Å
O ×1 at 0.2648 0.6074 0.7046; neighbours 3 Mn at 1.87–2.10 Å
F ×1 at 0.7614 0.8895 0.3048; neighbours 3 Mn at 1.99–2.14 Å
F ×1 at 0.8049 0.8852 0.6381; neighbours 3 Mn at 1.95–2.21 Å
F ×1 at 0.7999 0.8772 0.9745; neighbours 3 Mn at 1.98–2.20 Å
F ×1 at 0.7290 0.6073 0.1560; neighbours 3 Mn at 2.03–2.29 Å
F ×1 at 0.7629 0.6185 0.4808; neighbours 3 Mn at 2.06–2.28 Å
F ×1 at 0.7314 0.3903 0.6484; neighbours 3 Mn at 1.97–2.10 Å
F ×1 at 0.7523 0.6000 0.8155; neighbours 3 Mn at 2.12–2.21 Å
F ×1 at 0.7301 0.3854 0.9855; neighbours 3 Mn at 1.95–2.11 Å
F ×1 at 0.2855 0.3637 0.1919; neighbours 3 Mn at 1.93–2.21 Å
F ×1 at 0.3065 0.3905 0.5226; neighbours 3 Mn at 1.95–2.22 Å
F ×1 at 0.3027 0.3784 0.8628; neighbours 3 Mn at 1.97–2.21 Å
F ×1 at 0.2243 0.8624 0.1952; neighbours 3 Mn at 1.95–2.20 Å
F ×1 at 0.2339 0.8947 0.5146; neighbours 3 Mn at 2.00–2.09 Å
F ×1 at 0.2213 0.1095 0.3534; neighbours 3 Mn at 2.06–2.21 Å
F ×1 at 0.2491 0.0903 0.0201; neighbours 3 Mn at 2.12–2.23 Å
F ×1 at 0.2274 0.8861 0.8497; neighbours 3 Mn at 1.96–2.10 Å
F ×1 at 0.2528 0.1080 0.6845; neighbours 3 Mn at 2.11–2.21 Å
Volume 408.8 Å³ per formula unit, formation energy -8920 kJ/mol